# Relaxed crystal structures (computed, from a machine-learned potential, ±3 kJ/mol per atom)

Li2Fe2P3O12
Space group P1 (No. 1), 76 atoms in the conventional cell
Cell: a = 8.444 Å, b = 8.637 Å, c = 11.819 Å, α = 89.48 °, β = 89.70 °, γ = 88.59 °
Li: neighbours 4 O at 1.88–2.10 Å
Fe: neighbours 6 O at 1.79–2.27 Å
P: neighbours 4 O at 1.49–1.60 Å
O: neighbours 1 P at 1.49–1.60 Å, 1 Fe at 1.79–2.27 Å, 0 to 2 Li at 1.88–2.10 Å
Volume 215.4 Å³ per formula unit, formation energy -4101 kJ/mol

---

LiFePO4
Space group Pc (No. 7), 28 atoms in the conventional cell
Cell: a = 7.767 Å, b = 5.376 Å, c = 8.281 Å, β = 105.17 °
Li ×2 at 0.9664 0.3433 0.5683; neighbours 4 O at 1.87–1.98 Å
Li ×2 at 0.5038 0.8406 0.7870; neighbours 4 O at 1.94–2.00 Å
Fe ×2 at 0.8690 0.1631 0.1911; neighbours 4 O at 1.96–2.08 Å
Fe ×2 at 0.3682 0.6609 0.4056; neighbours 4 O at 1.96–2.03 Å
P ×2 at 0.7405 0.6679 0.3200; neighbours 4 O at 1.53 Å
P ×2 at 0.2460 0.8390 0.0187; neighbours 4 O at 1.53 Å
O ×2 at 0.8152 0.7996 0.1880; neighbours 1 P at 1.54 Å, 1 Li at 1.89 Å, 1 Fe at 2.00 Å
O ×2 at 0.8847 0.6589 0.4886; neighbours 1 P at 1.55 Å, 1 Li at 1.87 Å, 1 Fe at 1.96 Å
O ×2 at 0.2200 0.3015 0.6716; neighbours 1 P at 1.53 Å, 1 Li at 1.94 Å, 1 Fe at 1.99 Å
O ×2 at 0.6893 0.3984 0.2629; neighbours 1 P at 1.54 Å, 1 Li at 1.98 Å, 1 Fe at 2.08 Å
O ×2 at 0.3241 0.0990 0.0683; neighbours 1 P at 1.54 Å, 1 Fe at 1.96 Å, 1 Li at 2.00 Å
O ×2 at 0.5822 0.1831 0.8466; neighbours 1 P at 1.53 Å, 1 Li at 1.96 Å, 1 Fe at 2.03 Å
O ×2 at 0.0567 0.1525 0.4023; neighbours 1 P at 1.53 Å, 1 Fe at 1.96 Å, 1 Li at 1.98 Å
O ×2 at 0.3729 0.7008 0.9347; neighbours 1 P at 1.54 Å, 1 Li at 1.94 Å, 1 Fe at 1.96 Å
Volume 83.4 Å³ per formula unit, formation energy -1566 kJ/mol

---

LiFe2P2O8
Space group Pc (No. 7), 26 atoms in the conventional cell
Cell: a = 8.519 Å, b = 4.957 Å, c = 9.945 Å, β = 125.26 °
Li ×2 at 0.4925 0.0785 0.9888; neighbours 4 O at 1.94–2.20 Å
Fe ×2 at 0.5068 0.4142 0.2629; neighbours 4 O at 1.95–2.00 Å
Fe ×2 at 0.0014 0.0617 0.2395; neighbours 4 O at 1.86–1.92 Å
P ×2 at 0.7541 0.5551 0.1388; neighbours 4 O at 1.50–1.56 Å
P ×2 at 0.2495 0.9109 0.1138; neighbours 4 O at 1.50–1.57 Å
O ×2 at 0.2695 0.6104 0.1109; neighbours 1 P at 1.50 Å, 1 Fe at 1.95 Å
O ×2 at 0.7673 0.8608 0.1077; neighbours 1 P at 1.56 Å, 1 Fe at 1.92 Å, 1 Li at 2.20 Å
O ×2 at 0.4272 0.0588 0.1459; neighbours 1 P at 1.54 Å, 1 Li at 1.94 Å, 1 Fe at 2.00 Å
O ×2 at 0.5748 0.5571 0.4787; neighbours 1 P at 1.54 Å, 1 Li at 1.96 Å, 1 Fe at 2.00 Å
O ×2 at 0.9376 0.4199 0.1749; neighbours 1 P at 1.54 Å, 1 Fe at 1.86 Å
O ×2 at 0.2329 0.9945 0.2570; neighbours 1 P at 1.57 Å, 1 Fe at 1.91 Å, 1 Li at 2.11 Å
O ×2 at 0.7404 0.5069 0.2812; neighbours 1 P at 1.50 Å, 1 Fe at 1.95 Å
O ×2 at 0.0666 0.9941 0.4507; neighbours 1 P at 1.54 Å, 1 Fe at 1.87 Å
Volume 171.4 Å³ per formula unit, formation energy -2794 kJ/mol

---

LiFePO5
Space group Pnma (No. 62), 32 atoms in the conventional cell
Cell: a = 6.957 Å, b = 6.217 Å, c = 7.395 Å
Li ×4 at 0.0000 0.5000 0.0000; neighbours 6 O at 2.04–2.13 Å
Fe ×4 at 0.1474 0.7500 0.2750; neighbours 6 O at 1.72–2.12 Å
P ×4 at 0.1299 0.2500 0.3705; neighbours 4 O at 1.52–1.54 Å
O ×4 at 0.0527 0.7500 0.5168; neighbours 1 P at 1.52 Å, 1 Fe at 1.91 Å
O ×4 at 0.1140 0.2500 0.8350; neighbours 2 Fe at 1.72–1.99 Å, 2 Li at 2.13 Å
O ×8 at 0.1313 0.0552 0.2417; neighbours 1 P at 1.54 Å, 1 Fe at 1.92 Å, 1 Li at 2.04 Å
O ×4 at 0.1911 0.7500 0.9911; neighbours 1 P at 1.53 Å, 2 Li at 2.05 Å, 1 Fe at 2.12 Å
Volume 80.0 Å³ per formula unit, formation energy -1594 kJ/mol

---

LiFe2P3O12
Space group R-3 (No. 148), 108 atoms in the conventional cell
Cell: a = 8.224 Å, c = 21.019 Å
Li ×3 at 0.6667 0.3333 0.8333; neighbours 6 O at 2.22 Å
Li ×3 at 0.3333 0.6667 0.6667; neighbours 6 O at 2.43 Å
Fe ×6 at 0.6667 0.3333 0.9736; neighbours 6 O at 1.94–2.00 Å
Fe ×6 at 0.0000 0.0000 0.8521; neighbours 6 O at 1.80–1.90 Å
P ×18 at 0.7078 0.7100 0.7509; neighbours 4 O at 1.50–1.57 Å
O ×18 at 0.8597 0.3555 0.7555; neighbours 1 P at 1.50 Å, 1 Fe at 2.00 Å, 1 Li at 2.22 Å
O ×18 at 0.7966 0.8042 0.6893; neighbours 1 P at 1.50 Å, 1 Fe at 1.94 Å
O ×18 at 0.2091 0.0639 0.8067; neighbours 1 P at 1.57 Å, 1 Fe at 1.80 Å
O ×18 at 0.5397 0.7447 0.7580; neighbours 1 P at 1.55 Å, 1 Fe at 1.90 Å, 1 Li at 2.43 Å
Volume 205.2 Å³ per formula unit, formation energy -3548 kJ/mol
Same arrangement of atoms: LiCo2S3O12, MnTi2P3O12, NaSn2P3O12, NaGe2P3O12

---

LiFe2P3O12
Space group P1 (No. 1), 72 atoms in the conventional cell
Cell: a = 8.204 Å, b = 8.491 Å, c = 11.778 Å, α = 90.09 °, β = 90.34 °, γ = 91.09 °
Li: neighbours 4 to 6 O at 1.88–2.43 Å
Fe: neighbours 5 to 6 O at 1.81–2.16 Å
P: neighbours 4 O at 1.49–1.60 Å
O: neighbours 1 P at 1.49–1.60 Å, 0 to 1 Fe at 1.81–2.16 Å, 0 to 1 Li at 1.88–2.43 Å
Volume 205.1 Å³ per formula unit, formation energy -3542 kJ/mol